Crystal structures (calculated, ±0.05 eV per atom)

### Mn2VHO5
Space group Pnma (No. 62), 72 atoms in the conventional cell
Cell: a = 14.841 Å, b = 6.087 Å, c = 9.136 Å
Mn ×4 at 0.0715 0.2500 0.4155; neighbours 5 O at 2.01–2.21 Å
Mn ×4 at 0.2872 0.2500 0.3405; neighbours 6 O at 2.12–2.36 Å
Mn ×8 at 0.3616 0.0023 0.6231; neighbours 6 O at 2.05–2.27 Å
V ×4 at 0.4256 0.7500 0.3133; neighbours 4 O at 1.68–1.73 Å
V ×4 at 0.1659 0.7500 0.4724; neighbours 4 O at 1.65–1.78 Å
H ×4 at 0.2123 0.2500 0.6080; neighbours 1 O at 0.97 Å
H ×4 at 0.9919 0.2500 0.1526; neighbours 1 O at 0.97 Å
O ×8 at 0.3781 0.5154 0.3882; neighbours 1 V at 1.73 Å, 2 Mn at 2.15 Å
O ×4 at 0.0954 0.2500 0.6321; neighbours 1 V at 1.68 Å, 1 Mn at 2.01 Å
O ×4 at 0.4607 0.2500 0.6518; neighbours 1 V at 1.72 Å, 2 Mn at 2.12 Å
O ×8 at 0.1707 0.9890 0.3650; neighbours 1 V at 1.76 Å, 3 Mn at 2.21–2.36 Å
O ×4 at 0.9334 0.2500 0.4458; neighbours 1 V at 1.65 Å, 1 Mn at 2.07 Å
O ×4 at 0.2512 0.2500 0.1133; neighbours 1 V at 1.78 Å, 3 Mn at 2.14–2.27 Å
O ×4 at 0.2739 0.2500 0.5717; neighbours 1 H at 0.97 Å, 3 Mn at 2.05–2.12 Å
O ×4 at 0.0530 0.2500 0.1890; neighbours 1 H at 0.97 Å, 3 Mn at 2.08 Å
Volume 103.2 Å³ per formula unit, formation energy -19.03 eV per formula unit

### Fe4OF7
Space group P1 (No. 1), 24 atoms in the conventional cell
Cell: a = 4.682 Å, b = 6.397 Å, c = 9.898 Å, α = 71.22 °, β = 89.17 °, γ = 89.90 °
Fe ×1 at 0.5082 0.8790 0.2447; neighbours 1 O at 1.94 Å, 5 F at 2.10–2.12 Å
Fe ×1 at 0.4878 0.6203 0.7577; neighbours 6 F at 2.00–2.07 Å
Fe ×1 at 0.5191 0.1298 0.7413; neighbours 1 O at 1.90 Å, 5 F at 2.04–2.14 Å
Fe ×1 at 0.5016 0.3727 0.2528; neighbours 6 F at 1.97–2.09 Å
Fe ×1 at 0.9885 0.4923 0.5068; neighbours 5 F at 1.99–2.21 Å, 1 O at 2.04 Å
Fe ×1 at 0.9812 0.2235 0.0100; neighbours 1 O at 1.80 Å, 5 F at 1.98–2.10 Å
Fe ×1 at 0.9803 0.0090 0.5115; neighbours 1 O at 1.81 Å, 5 F at 1.98–2.10 Å
Fe ×1 at 0.9883 0.7546 0.0071; neighbours 5 F at 2.00–2.21 Å, 1 O at 2.02 Å
O ×1 at 0.8023 0.9644 0.0971; neighbours 3 Fe at 1.80–2.02 Å
O ×1 at 0.8086 0.1886 0.5967; neighbours 3 Fe at 1.81–2.04 Å
F ×1 at 0.8013 0.4345 0.1002; neighbours 3 Fe at 1.99–2.14 Å
F ×1 at 0.7972 0.7141 0.6018; neighbours 3 Fe at 2.00–2.13 Å
F ×1 at 0.6990 0.5744 0.3521; neighbours 3 Fe at 2.00–2.10 Å
F ×1 at 0.6916 0.8161 0.8564; neighbours 3 Fe at 2.00–2.13 Å
F ×1 at 0.7059 0.0724 0.3537; neighbours 3 Fe at 1.98–2.11 Å
F ×1 at 0.7118 0.3309 0.8501; neighbours 3 Fe at 1.98–2.13 Å
F ×1 at 0.2879 0.9164 0.6537; neighbours 3 Fe at 1.98–2.14 Å
F ×1 at 0.3038 0.4331 0.6473; neighbours 3 Fe at 1.99–2.12 Å
F ×1 at 0.2932 0.1817 0.1484; neighbours 3 Fe at 1.98–2.12 Å
F ×1 at 0.2955 0.6682 0.1527; neighbours 3 Fe at 2.00–2.11 Å
F ×1 at 0.1845 0.5282 0.9100; neighbours 3 Fe at 2.00–2.18 Å
F ×1 at 0.2018 0.2819 0.4024; neighbours 3 Fe at 1.97–2.18 Å
F ×1 at 0.2092 0.0689 0.8969; neighbours 3 Fe at 2.01–2.21 Å
F ×1 at 0.1926 0.8167 0.4053; neighbours 3 Fe at 2.10–2.21 Å
Volume 140.3 Å³ per formula unit, formation energy -28.07 eV per formula unit

### BaMgNiF7
Space group P2_1/c (No. 14), 40 atoms in the conventional cell
Cell: a = 5.536 Å, b = 9.658 Å, c = 9.305 Å, β = 93.67 °
Ba ×4 at 0.2328 0.3148 0.4968; neighbours 12 F at 2.57–3.18 Å
Mg ×4 at 0.8067 0.4003 0.1882; neighbours 6 F at 1.87–2.04 Å
Ni ×4 at 0.3060 0.6165 0.1890; neighbours 6 F at 1.76–2.00 Å
F ×4 at 0.3834 0.4436 0.8757; neighbours 1 Mg at 1.91 Å, 1 Ni at 1.95 Å, 1 Ba at 2.88 Å
F ×4 at 0.1354 0.0392 0.6347; neighbours 1 Ni at 1.83 Å, 1 Mg at 2.00 Å, 1 Ba at 3.02 Å
F ×4 at 0.0224 0.7204 0.2576; neighbours 1 Ni at 2.00 Å, 1 Mg at 2.03 Å, 2 Ba at 2.78–2.83 Å
F ×4 at 0.6216 0.4522 0.6383; neighbours 1 Ni at 1.76 Å, 2 Ba at 2.72–2.79 Å
F ×4 at 0.2384 0.8116 0.5109; neighbours 1 Ni at 1.81 Å, 1 Mg at 2.04 Å, 2 Ba at 2.88–3.18 Å
F ×4 at 0.4686 0.7774 0.2497; neighbours 1 Ni at 1.87 Å, 1 Mg at 2.04 Å, 2 Ba at 2.93 Å
F ×4 at 0.1242 0.9589 0.1217; neighbours 1 Mg at 1.87 Å, 2 Ba at 2.57–2.60 Å
Volume 124.1 Å³ per formula unit, formation energy -31.70 eV per formula unit